## Relaxed crystal structures (calculated, machine-learned potential, ±6 kJ/mol per atom)

### CrFe
Space group Cmmm (No. 65), 4 atoms in the conventional cell
Cell: a = 2.898 Å, b = 3.954 Å, c = 4.074 Å
Cr ×2 at 0.0000 0.5000 0.0000; neighbours 6 Cr at 2.45–2.90 Å, 8 Fe at 2.50–2.84 Å
Fe ×2 at 0.0000 0.0000 0.5000; neighbours 6 Fe at 2.45–2.90 Å, 8 Cr at 2.50–2.84 Å
Volume 23.3 Å³ per formula unit, formation energy 26 kJ/mol

### LiB11
Space group R3m (No. 160), 36 atoms in the conventional cell
Cell: a = 4.815 Å, c = 12.917 Å
Li ×3 at 0.0000 0.0000 0.1813; neighbours 9 B at 2.42–2.43 Å
B ×9 at 0.5717 0.7858 0.0554; neighbours 6 B at 1.72–1.86 Å, 1 Li at 2.42 Å
B ×9 at 0.4654 0.9309 0.1645; neighbours 7 B at 1.74–1.98 Å, 2 Li at 2.43 Å
B ×9 at 0.8735 0.1265 0.9768; neighbours 7 B at 1.77–1.98 Å
B ×3 at 0.6667 0.3333 0.1990; neighbours 6 B at 1.74–1.78 Å
B ×3 at 0.6667 0.3333 0.9468; neighbours 6 B at 1.77–1.86 Å
Volume 86.5 Å³ per formula unit, formation energy 190 kJ/mol

### ThSi2
Space group P6/mmm (No. 191), 3 atoms in the conventional cell
Cell: a = 4.121 Å, c = 4.094 Å
Th ×1 at 0.0000 0.0000 0.0000; neighbours 12 Si at 3.14 Å, 8 Th at 4.09–4.12 Å
Si ×2 at 0.6667 0.3333 0.5000; neighbours 3 Si at 2.38 Å, 6 Th at 3.14 Å
Volume 60.2 Å³ per formula unit, formation energy -181 kJ/mol
Same arrangement of atoms: CrB2, HoGa2, CaGa2, YSi2

### CuH24C9N6S3I
Space group P-1 (No. 2), 88 atoms in the conventional cell
Cell: a = 7.603 Å, b = 10.123 Å, c = 12.646 Å, α = 69.88 °, β = 83.01 °, γ = 85.12 °
Cu ×2 at 0.8612 0.5972 0.4642; neighbours 4 S at 2.29–2.45 Å
H ×2 at 0.9894 0.3857 0.7375; neighbours 1 N at 1.01 Å
H ×2 at 0.9178 0.6896 0.8151; neighbours 1 N at 1.02 Å
H ×2 at 0.5735 0.6856 0.3657; neighbours 1 N at 1.01 Å
H ×2 at 0.5597 0.9912 0.1331; neighbours 1 N at 1.01 Å
H ×2 at 0.7277 0.8316 0.5009; neighbours 1 N at 1.01 Å
H ×2 at 0.5234 0.7585 0.7748; neighbours 1 N at 1.02 Å
H ×2 at 0.7847 0.5099 0.8967; neighbours 1 C at 1.09 Å
H ×2 at 0.8309 0.3302 0.9139; neighbours 1 C at 1.09 Å
H ×2 at 0.9943 0.4279 0.9385; neighbours 1 C at 1.09 Å
H ×2 at 0.0015 0.8758 0.5896; neighbours 1 C at 1.09 Å
H ×2 at 0.9928 0.9105 0.7189; neighbours 1 C at 1.09 Å
H ×2 at 0.1914 0.8403 0.6653; neighbours 1 C at 1.09 Å
H ×2 at 0.4225 0.7970 0.1538; neighbours 1 C at 1.09 Å
H ×2 at 0.3132 0.7042 0.2884; neighbours 1 C at 1.09 Å
H ×2 at 0.3240 0.8902 0.2438; neighbours 1 C at 1.09 Å
H ×2 at 0.9466 0.0134 0.1292; neighbours 1 C at 1.09 Å
H ×2 at 0.8193 0.0718 0.0119; neighbours 1 C at 1.09 Å
H ×2 at 0.7980 0.1625 0.1112; neighbours 1 C at 1.09 Å
H ×2 at 0.6900 0.9331 0.6883; neighbours 1 C at 1.09 Å
H ×2 at 0.6968 0.0382 0.5434; neighbours 1 C at 1.09 Å
H ×2 at 0.4914 0.9799 0.6212; neighbours 1 C at 1.09 Å
H ×2 at 0.5253 0.4764 0.8380; neighbours 1 C at 1.09 Å
H ×2 at 0.3526 0.5784 0.8842; neighbours 1 C at 1.09 Å
H ×2 at 0.3316 0.5234 0.7671; neighbours 1 C at 1.09 Å
C ×2 at 0.0088 0.5919 0.7008; neighbours 2 N at 1.33 Å, 1 S at 1.72 Å
C ×2 at 0.8882 0.4328 0.8859; neighbours 3 H at 1.09 Å, 1 N at 1.45 Å
C ×2 at 0.0469 0.8399 0.6738; neighbours 3 H at 1.09 Å, 1 N at 1.45 Å
C ×2 at 0.6971 0.8516 0.2542; neighbours 2 N at 1.33 Å, 1 S at 1.73 Å
C ×2 at 0.3951 0.7927 0.2418; neighbours 3 H at 1.09 Å, 1 N at 1.45 Å
C ×2 at 0.8191 0.0595 0.1010; neighbours 3 H at 1.09 Å, 1 N at 1.45 Å
C ×2 at 0.5855 0.7039 0.6348; neighbours 2 N at 1.34 Å, 1 S at 1.71 Å
C ×2 at 0.6323 0.9509 0.6094; neighbours 3 H at 1.09 Å, 1 N at 1.45 Å
C ×2 at 0.4228 0.5593 0.8102; neighbours 3 H at 1.09 Å, 1 N at 1.45 Å
S ×2 at 0.1075 0.6161 0.5658; neighbours 1 C at 1.72 Å, 2 Cu at 2.31–2.45 Å
S ×2 at 0.8914 0.8107 0.3199; neighbours 1 C at 1.73 Å, 1 Cu at 2.31 Å
S ×2 at 0.6022 0.5689 0.5817; neighbours 1 C at 1.71 Å, 1 Cu at 2.29 Å
I ×2 at 0.6862 0.7907 0.9492
N ×2 at 0.9565 0.4660 0.7681; neighbours 1 H at 1.01 Å, 2 C at 1.33–1.45 Å
N ×2 at 0.9871 0.7001 0.7388; neighbours 1 H at 1.02 Å, 2 C at 1.33–1.45 Å
N ×2 at 0.5597 0.7696 0.2943; neighbours 1 H at 1.01 Å, 2 C at 1.33–1.45 Å
N ×2 at 0.6790 0.9677 0.1652; neighbours 1 H at 1.01 Å, 2 C at 1.33–1.45 Å
N ×2 at 0.6570 0.8272 0.5753; neighbours 1 H at 1.01 Å, 2 C at 1.34–1.45 Å
N ×2 at 0.4972 0.6909 0.7358; neighbours 1 H at 1.02 Å, 2 C at 1.34–1.45 Å
Volume 453.1 Å³ per formula unit, formation energy -675 kJ/mol

---

## Relaxed crystal structures (±0.7 kcal/mol per atom)

### Ba2LaTaO6
Space group R-3 (No. 148), 30 atoms in the conventional cell
Cell: a = 6.131 Å, c = 14.718 Å
Ba ×6 at 0.3333 0.6667 0.9192; neighbours 12 O at 2.70–3.45 Å
La ×3 at 0.6667 0.3333 0.3333; neighbours 6 O at 2.38 Å
Ta ×3 at 0.3333 0.6667 0.1667; neighbours 6 O at 2.00 Å
O ×18 at 0.5444 0.5781 0.2446; neighbours 1 Ta at 2.00 Å, 1 La at 2.38 Å, 4 Ba at 2.70–3.45 Å
Volume 159.7 Å³ per formula unit, formation energy -788 kcal/mol

### LaEu2SbO6
Space group Fm-3m (No. 225), 40 atoms in the conventional cell
Cell: a = 8.516 Å
La ×4 at 0.5000 0.5000 0.0000; neighbours 6 O at 2.30 Å
Eu ×8 at 0.2500 0.2500 0.2500; neighbours 12 O at 3.02 Å
Sb ×4 at 0.0000 0.0000 0.5000; neighbours 6 O at 1.96 Å
O ×24 at 0.7700 0.0000 0.5000; neighbours 1 Sb at 1.96 Å, 1 La at 2.30 Å, 4 Eu at 3.02 Å
Volume 154.4 Å³ per formula unit, formation energy -647 kcal/mol

### Ge
Space group P4_32_12 (No. 96), 12 atoms in the conventional cell
Cell: a = 5.915 Å, c = 6.968 Å
Ge ×4 at 0.0875 0.0875 0.0000; neighbours 4 Ge at 2.47 Å
Ge ×8 at 0.1716 0.3716 0.2525; neighbours 4 Ge at 2.47–2.50 Å
Volume 20.3 Å³ per formula unit, formation energy 3 kcal/mol